## Relaxed crystal structures (computed, machine-learned potential, ±1.2 kcal/mol per atom)

Na6In3TaSi4S2O24
Space group P1 (No. 1), 120 atoms in the conventional cell
Cell: a = 8.986 Å, b = 8.991 Å, c = 22.056 Å, α = 90.23 °, β = 90.46 °, γ = 119.98 °
Na: neighbours 6 to 7 O at 2.27–3.04 Å
Ta: neighbours 6 O at 1.89–2.24 Å
In: neighbours 6 O at 1.99–2.65 Å
Si: neighbours 4 O at 1.58–1.69 Å
S: neighbours 4 O at 1.44–1.50 Å
O: neighbours 0 to 1 Si at 1.58–1.69 Å, 0 to 1 In at 1.99–2.65 Å, 0 to 3 Na at 2.27–3.04 Å, 0 to 1 S at 1.44–1.50 Å, 0 to 1 Ta at 1.89–2.24 Å
Volume 514.5 Å³ per formula unit, formation energy -2214 kcal/mol

---

Sr2Pt2In
Space group C2/c (No. 15), 20 atoms in the conventional cell
Cell: a = 10.208 Å, b = 5.963 Å, c = 8.268 Å, β = 103.28 °
Sr ×8 at 0.6480 0.1413 0.1474; neighbours 6 Pt at 3.17–3.24 Å, 4 In at 3.50–3.57 Å, 7 Sr at 3.78–4.46 Å
In ×4 at 0.5000 0.6342 0.2500; neighbours 4 Pt at 2.73–2.75 Å, 8 Sr at 3.50–3.57 Å
Pt ×8 at 0.6362 0.3625 0.5021; neighbours 2 Pt at 2.69–3.22 Å, 2 In at 2.73–2.75 Å, 6 Sr at 3.17–3.24 Å
Volume 122.5 Å³ per formula unit, formation energy -89 kcal/mol

---

Eu3H
Space group P-1 (No. 2), 8 atoms in the conventional cell
Cell: a = 5.817 Å, b = 7.075 Å, c = 8.138 Å, α = 107.23 °, β = 90.35 °, γ = 114.00 °
Eu ×2 at 0.4944 0.5156 0.2527; neighbours 1 H at 2.40 Å
Eu ×2 at 0.1763 0.8368 0.0937; neighbours 1 H at 2.40 Å
Eu ×2 at 0.1889 0.8409 0.5802; neighbours 2 H at 2.40 Å
H ×2 at 0.4156 0.8364 0.3351; neighbours 4 Eu at 2.40 Å
Volume 144.6 Å³ per formula unit, formation energy -19 kcal/mol

---

CaSnS3
Space group P-1 (No. 2), 30 atoms in the conventional cell
Cell: a = 8.374 Å, b = 8.667 Å, c = 11.520 Å, α = 69.42 °, β = 85.05 °, γ = 79.62 °
Ca ×2 at 0.1992 0.2653 0.0164; neighbours 7 S at 2.81–3.10 Å
Ca ×2 at 0.4310 0.7189 0.3634; neighbours 6 S at 2.72–3.62 Å
Ca ×2 at 0.0400 0.4674 0.3286; neighbours 6 S at 2.73–2.93 Å
Sn ×2 at 0.5860 0.3236 0.2930; neighbours 4 S at 2.37–2.41 Å
Sn ×2 at 0.7282 0.1964 0.0039; neighbours 4 S at 2.33–2.42 Å
Sn ×2 at 0.9482 0.9783 0.3252; neighbours 4 S at 2.32–2.42 Å
S ×2 at 0.7143 0.5624 0.2433; neighbours 1 Sn at 2.37 Å, 3 Ca at 2.86–3.00 Å
S ×2 at 0.3693 0.3880 0.4243; neighbours 1 Sn at 2.38 Å, 3 Ca at 2.84–2.93 Å
S ×2 at 0.4933 0.2945 0.1120; neighbours 2 Sn at 2.39–2.42 Å, 1 Ca at 2.87 Å
S ×2 at 0.1178 0.5852 0.0693; neighbours 1 Sn at 2.35 Å, 3 Ca at 2.83–2.99 Å
S ×2 at 0.3559 0.9226 0.1281; neighbours 1 Sn at 2.33 Å, 2 Ca at 2.72–2.90 Å
S ×2 at 0.8690 0.9380 0.1425; neighbours 2 Sn at 2.41 Å, 1 Ca at 3.10 Å
S ×2 at 0.1121 0.1837 0.2696; neighbours 1 Sn at 2.32 Å, 2 Ca at 2.73–2.81 Å
S ×2 at 0.0870 0.7081 0.4334; neighbours 1 Sn at 2.37 Å, 3 Ca at 2.85–2.93 Å
S ×2 at 0.6957 0.0490 0.4287; neighbours 2 Sn at 2.41–2.42 Å, 1 Ca at 3.62 Å
Volume 128.3 Å³ per formula unit, formation energy -140 kcal/mol

---

SiC2
Space group Pa-3 (No. 205), 12 atoms in the conventional cell
Cell: a = 4.753 Å
Si ×4 at 0.5000 0.5000 0.0000; neighbours 6 C at 2.06 Å
C ×8 at 0.0824 0.9176 0.4176; neighbours 1 C at 1.36 Å, 3 Si at 2.06 Å
Volume 26.8 Å³ per formula unit, formation energy 58 kcal/mol

---

Li7Fe3SbP6O24
Space group R3 (No. 146), 123 atoms in the conventional cell
Cell: a = 8.551 Å, c = 21.844 Å
Li ×9 at 0.3282 0.3113 0.3794; neighbours 4 O at 1.92–2.14 Å
Li ×9 at 0.7434 0.7902 0.5529; neighbours 4 O at 1.86–2.16 Å
Li ×3 at 0.6667 0.3333 0.3440; neighbours 3 O at 2.07 Å
Fe ×3 at 0.0000 0.0000 0.3418; neighbours 6 O at 1.98 Å
Fe ×3 at 0.6667 0.3333 0.4736; neighbours 6 O at 1.94–2.13 Å
Fe ×3 at 0.0000 0.0000 0.6571; neighbours 6 O at 2.09–2.19 Å
Sb ×3 at 0.3333 0.6667 0.5080; neighbours 6 O at 2.10–2.42 Å
P ×9 at 0.6477 0.6618 0.4144; neighbours 4 O at 1.52–1.56 Å
P ×9 at 0.9580 0.6195 0.5772; neighbours 4 O at 1.51–1.56 Å
O ×9 at 0.4699 0.5718 0.3781; neighbours 1 P at 1.54 Å, 1 Li at 1.93 Å, 1 Fe at 2.09 Å
O ×9 at 0.7319 0.5381 0.4068; neighbours 1 P at 1.56 Å, 2 Li at 1.96–2.07 Å, 1 Fe at 2.13 Å
O ×9 at 0.7777 0.8525 0.3907; neighbours 1 P at 1.53 Å, 1 Li at 1.92 Å, 1 Fe at 1.99 Å
O ×9 at 0.8593 0.5316 0.5185; neighbours 1 P at 1.51 Å, 1 Fe at 1.94 Å
O ×9 at 0.1656 0.6935 0.5722; neighbours 1 P at 1.56 Å, 1 Sb at 2.10 Å, 1 Li at 2.10 Å
O ×9 at 0.6152 0.6812 0.4817; neighbours 1 P at 1.52 Å, 1 Li at 1.86 Å, 1 Sb at 2.42 Å
O ×9 at 0.9425 0.7879 0.5899; neighbours 1 P at 1.54 Å, 2 Li at 1.89–2.16 Å, 1 Fe at 2.19 Å
O ×9 at 0.5936 0.1049 0.6309; neighbours 1 P at 1.52 Å, 1 Fe at 1.98 Å, 1 Li at 2.14 Å
Volume 461.1 Å³ per formula unit, formation energy -2255 kcal/mol

---

YFe3F15
Space group P-1 (No. 2), 38 atoms in the conventional cell
Cell: a = 6.281 Å, b = 9.770 Å, c = 10.022 Å, α = 90.76 °, β = 92.53 °, γ = 108.21 °
Y ×2 at 0.3912 0.7731 0.7442; neighbours 7 F at 2.19–2.42 Å
Fe ×1 at 0.5000 0.5000 0.5000; neighbours 6 F at 1.71–1.94 Å
Fe ×2 at 0.1277 0.1414 0.4382; neighbours 6 F at 1.88–2.03 Å
Fe ×1 at 0.5000 0.5000 0.0000; neighbours 6 F at 1.70–1.95 Å
Fe ×2 at 0.1073 0.1473 0.0670; neighbours 6 F at 1.89–2.03 Å
F ×2 at 0.9307 0.3069 0.7562
F ×2 at 0.7406 0.2134 0.6863
F ×2 at 0.7789 0.7800 0.7440; neighbours 2 Fe at 2.03 Å, 1 Y at 2.42 Å
F ×2 at 0.7232 0.6838 0.4692; neighbours 2 Fe at 1.88–1.94 Å
F ×2 at 0.6552 0.4035 0.4025; neighbours 1 Fe at 1.85 Å, 1 Y at 2.19 Å
F ×2 at 0.9512 0.9437 0.3906; neighbours 2 Fe at 1.93 Å
F ×2 at 0.3981 0.5923 0.1127; neighbours 1 Fe at 1.70 Å
F ×2 at 0.8414 0.1804 0.1179; neighbours 1 Fe at 1.89 Å, 1 Y at 2.20 Å
F ×2 at 0.6077 0.8818 0.9188; neighbours 1 Fe at 1.90 Å, 1 Y at 2.21 Å
F ×2 at 0.6534 0.4859 0.6409; neighbours 1 Fe at 1.71 Å
F ×2 at 0.4009 0.0993 0.4134; neighbours 1 Fe at 1.91 Å, 1 Y at 2.23 Å
F ×2 at 0.1320 0.8080 0.6077; neighbours 1 Fe at 1.89 Å, 1 Y at 2.19 Å
F ×2 at 0.7751 0.6630 0.9967; neighbours 2 Fe at 1.90–1.95 Å
F ×2 at 0.6257 0.4178 0.1365; neighbours 1 Fe at 1.86 Å, 1 Y at 2.21 Å
F ×2 at 0.9760 0.9418 0.1071; neighbours 2 Fe at 1.92–1.97 Å
Volume 291.7 Å³ per formula unit, formation energy -1085 kcal/mol

---

KBaCeBiO6
Space group F-43m (No. 216), 40 atoms in the conventional cell
Cell: a = 8.554 Å
K ×4 at 0.2500 0.7500 0.2500; neighbours 12 O at 3.02 Å
Ba ×4 at 0.7500 0.7500 0.2500; neighbours 12 O at 3.02 Å
Ce ×4 at 0.5000 0.5000 0.5000; neighbours 6 O at 2.20 Å
Bi ×4 at 0.5000 0.5000 0.0000; neighbours 6 O at 2.08 Å
O ×24 at 0.7570 0.5000 0.5000; neighbours 1 Bi at 2.08 Å, 1 Ce at 2.20 Å, 2 K at 3.02 Å, 2 Ba at 3.02 Å
Volume 156.5 Å³ per formula unit, formation energy -565 kcal/mol


LaH16N7O19
Space group Cc (No. 9), 172 atoms in the conventional cell
Cell: a = 11.099 Å, b = 8.800 Å, c = 17.699 Å, β = 103.46 °
La ×4; neighbours 12 O at 2.57–2.74 Å
H ×4; neighbours 1 O at 0.97 Å
H ×4; neighbours 1 O at 0.98 Å
H ×4; neighbours 1 O at 0.97 Å
H ×4; neighbours 1 O at 0.98 Å
H ×4; neighbours 1 O at 0.97 Å
H ×4; neighbours 1 O at 0.97 Å
H ×4; neighbours 1 O at 0.96 Å
H ×4; neighbours 1 O at 0.97 Å
H ×4; neighbours 1 N at 1.03 Å
H ×4; neighbours 1 N at 1.03 Å
H ×4; neighbours 1 N at 1.02 Å
H ×4; neighbours 1 N at 1.02 Å
H ×4; neighbours 1 N at 1.03 Å
H ×4; neighbours 1 N at 1.03 Å
H ×4; neighbours 1 N at 1.04 Å
H ×4; neighbours 1 N at 1.02 Å
N ×4; neighbours 4 H at 1.02–1.03 Å
N ×4; neighbours 4 H at 1.02–1.04 Å
N ×4; neighbours 3 O at 1.22–1.27 Å
N ×4; neighbours 3 O at 1.23–1.27 Å
N ×4; neighbours 3 O at 1.22–1.27 Å
N ×4; neighbours 3 O at 1.23–1.26 Å
N ×4; neighbours 3 O at 1.22–1.27 Å
O ×4; neighbours 2 H at 0.97 Å, 1 La at 2.57 Å
O ×4; neighbours 2 H at 0.97 Å, 1 La at 2.59 Å
O ×4; neighbours 1 N at 1.26 Å, 1 La at 2.61 Å
O ×4; neighbours 1 N at 1.27 Å, 1 La at 2.67 Å
O ×4; neighbours 1 N at 1.22 Å
O ×4; neighbours 1 N at 1.27 Å, 1 La at 2.69 Å
O ×4; neighbours 1 N at 1.26 Å, 1 La at 2.64 Å
O ×4; neighbours 1 N at 1.23 Å
O ×4; neighbours 1 N at 1.27 Å, 1 La at 2.64 Å
O ×4; neighbours 1 N at 1.26 Å, 1 La at 2.70 Å
O ×4; neighbours 1 N at 1.22 Å
O ×4; neighbours 1 N at 1.26 Å, 1 La at 2.74 Å
O ×4; neighbours 1 N at 1.26 Å, 1 La at 2.69 Å
O ×4; neighbours 1 N at 1.23 Å
O ×4; neighbours 1 N at 1.27 Å, 1 La at 2.66 Å
O ×4; neighbours 1 N at 1.27 Å, 1 La at 2.65 Å
O ×4; neighbours 1 N at 1.22 Å
O ×4; neighbours 2 H at 0.97 Å
O ×4; neighbours 2 H at 0.96 Å
Volume 420.3 Å³ per formula unit, formation energy -844 kcal/mol

Yb2AuBi
Space group Fm-3m (No. 225), 16 atoms in the conventional cell
Cell: a = 7.502 Å
Yb ×8; neighbours 4 Au at 3.25 Å, 4 Bi at 3.25 Å, 6 Yb at 3.75 Å
Bi ×4; neighbours 8 Yb at 3.25 Å
Au ×4; neighbours 8 Yb at 3.25 Å
Volume 105.6 Å³ per formula unit, formation energy -78 kcal/mol
Same arrangement of atoms: Pm2CdAl, Ho2ZnHg, Eu2TlSn, La2ZnGa